# Relaxed crystal structure (computed, ±3 kJ/mol per atom)

### MoW3Se2S6
Space group P3m1 (No. 156), 12 atoms in the conventional cell
Cell: a = 3.178 Å, c = 33.877 Å
Mo ×1 at 0.6667 0.3333 0.2837; neighbours 6 Se at 2.50 Å
W ×1 at 0.3333 0.6667 0.0961; neighbours 6 S at 2.41 Å
W ×1 at 0.3333 0.6667 0.4706; neighbours 6 S at 2.41 Å
W ×1 at 0.6667 0.3333 0.6525; neighbours 6 S at 2.41 Å
Se ×1 at 0.3333 0.6667 0.3339; neighbours 3 Mo at 2.50 Å
Se ×1 at 0.3333 0.6667 0.2336; neighbours 3 Mo at 2.50 Å
S ×1 at 0.3333 0.6667 0.6985; neighbours 3 W at 2.41 Å
S ×1 at 0.6667 0.3333 0.0501; neighbours 3 W at 2.41 Å
S ×1 at 0.6667 0.3333 0.4246; neighbours 3 W at 2.41 Å
S ×1 at 0.6667 0.3333 0.1422; neighbours 3 W at 2.41 Å
S ×1 at 0.6667 0.3333 0.5167; neighbours 3 W at 2.41 Å
S ×1 at 0.3333 0.6667 0.6064; neighbours 3 W at 2.41 Å
Volume 296.4 Å³ per formula unit, formation energy -968 kJ/mol